Crystal structure (calculated, machine-learned potential, ±0.05 eV/atom)

AuBi3
Space group P-1 (No. 2), 4 atoms in the conventional cell
Cell: a = 4.398 Å, b = 4.428 Å, c = 6.444 Å, α = 108.01 °, β = 102.29 °, γ = 102.75 °
Bi ×2 at 0.5315 0.2444 0.7860; neighbours 3 Au at 2.83–3.20 Å, 5 Bi at 3.09–3.57 Å
Bi ×1 at 0.0000 0.5000 0.5000; neighbours 6 Bi at 3.28 Å, 2 Au at 3.30 Å
Au ×1 at 0.0000 0.0000 0.0000; neighbours 8 Bi at 2.83–3.30 Å
Volume 110.9 Å³ per formula unit, formation energy 0.093 eV/atom

* * *

Crystal structures

### Au2Bi
Space group Fd-3m (No. 227), 24 atoms in the conventional cell, origin choice 2
Cell: a = 7.929 Å
Bi ×8 at 0.1250 0.6250 0.6250; neighbours 12 Au at 3.29 Å, 4 Bi at 3.43 Å
Au ×16 at 0.0000 0.0000 0.5000; neighbours 6 Au at 2.80 Å, 6 Bi at 3.29 Å
Volume 62.3 Å³ per formula unit, formation energy 0.061 eV/atom

### AuBi3
Space group P4/mmm (No. 123), 4 atoms in the conventional cell
Cell: a = 3.154 Å, c = 12.068 Å
Bi ×2 at 0.0000 0.0000 0.2271; neighbours 1 Au at 2.74 Å, 5 Bi at 3.15–3.29 Å
Bi ×1 at 0.0000 0.0000 0.5000; neighbours 6 Bi at 3.15–3.29 Å
Au ×1 at 0.0000 0.0000 0.0000; neighbours 2 Bi at 2.74 Å, 4 Au at 3.15 Å
Volume 120.1 Å³ per formula unit, formation energy 0.195 eV/atom

### AuBi
Space group C2/m (No. 12), 4 atoms in the conventional cell
Cell: a = 4.341 Å, b = 4.319 Å, c = 5.562 Å, β = 91.32 °
Bi ×2 at 0.0000 0.0000 0.0000; neighbours 2 Au at 2.78 Å, 4 Bi at 3.06 Å
Au ×2 at 0.5000 0.5000 0.5000; neighbours 2 Bi at 2.78 Å, 4 Au at 3.06 Å
Volume 52.1 Å³ per formula unit, formation energy 0.346 eV/atom

### Bi9AuBr9
Space group P2_1/c (No. 14), 76 atoms in the conventional cell
Cell: a = 10.601 Å, b = 15.192 Å, c = 14.669 Å, β = 93.49 °
Bi ×4 at 0.4116 0.3122 0.9334; neighbours 3 Br at 3.29–3.53 Å
Bi ×4 at 0.7792 0.5477 0.9747; neighbours 2 Br at 3.26–3.43 Å
Bi ×4 at 0.7748 0.9923 0.7761; neighbours 1 Au at 2.89 Å
Bi ×4 at 0.4426 0.1386 0.6465; neighbours 3 Br at 3.28–3.54 Å
Bi ×4 at 0.0502 0.8563 0.1858; neighbours 6 Br at 2.84–3.58 Å
Bi ×4 at 0.3098 0.8471 0.4760; neighbours 3 Br at 3.29–3.51 Å
Bi ×4 at 0.3773 0.9286 0.6735; neighbours 3 Br at 3.34–3.50 Å
Bi ×4 at 0.9750 0.6436 0.3104; neighbours 5 Br at 2.79–3.48 Å
Bi ×4 at 0.6707 0.9831 0.9606; neighbours 6 Br at 2.79–3.59 Å
Au ×4 at 0.3908 0.0044 0.3881; neighbours 1 Bi at 2.89 Å
Br ×4 at 0.8252 0.6718 0.4906; neighbours 3 Bi at 2.89–3.53 Å
Br ×4 at 0.1686 0.8494 0.0102; neighbours 4 Bi at 2.93–3.48 Å
Br ×4 at 0.5052 0.8910 0.1321; neighbours 4 Bi at 2.94–3.45 Å
Br ×4 at 0.9889 0.3705 0.8759; neighbours 3 Bi at 2.79–3.58 Å
Br ×4 at 0.2629 0.7581 0.2559; neighbours 3 Bi at 2.84–3.51 Å
Br ×4 at 0.9764 0.3718 0.1208; neighbours 3 Bi at 2.88–3.29 Å
Br ×4 at 0.2312 0.2468 0.7560; neighbours 4 Bi at 2.87–3.52 Å
Br ×4 at 0.4946 0.8656 0.8800; neighbours 3 Bi at 2.79–3.54 Å
Br ×4 at 0.8448 0.5049 0.6781; neighbours 4 Bi at 2.95–3.59 Å
Volume 589.5 Å³ per formula unit, formation energy -0.421 eV/atom

### Rb2BiAuBr6
Space group Fm-3m (No. 225), 40 atoms in the conventional cell
Cell: a = 11.113 Å
Rb ×8 at 0.7500 0.2500 0.2500; neighbours 12 Br at 3.93 Å
Bi ×4 at 0.5000 0.0000 0.5000; neighbours 6 Br at 2.83 Å
Au ×4 at 0.5000 0.5000 0.5000; neighbours 6 Br at 2.73 Å
Br ×24 at 0.7544 0.0000 0.5000; neighbours 1 Au at 2.73 Å, 1 Bi at 2.83 Å, 4 Rb at 3.93 Å
Volume 343.1 Å³ per formula unit, formation energy -1.039 eV/atom

### Bi8AuSbBr9
Space group P2_1/c (No. 14), 76 atoms in the conventional cell
Cell: a = 10.570 Å, b = 15.192 Å, c = 14.628 Å, β = 93.41 °
Bi ×4 at 0.0291 0.1432 0.6908; neighbours 5 Br at 2.79–3.52 Å, 1 Sb at 2.90 Å
Bi ×4 at 0.9479 0.3573 0.8142; neighbours 5 Br at 2.83–3.52 Å, 1 Sb at 2.91 Å
Bi ×4 at 0.3078 0.6492 0.4741; neighbours 3 Br at 3.27–3.51 Å
Bi ×4 at 0.5513 0.8639 0.8526; neighbours 3 Br at 3.28–3.54 Å
Bi ×4 at 0.5873 0.6849 0.5673; neighbours 3 Br at 3.28–3.59 Å
Bi ×4 at 0.2234 0.0484 0.0233; neighbours 2 Br at 3.28–3.42 Å
Bi ×4 at 0.3816 0.9302 0.1736; neighbours 3 Br at 3.33–3.54 Å
Bi ×4 at 0.3294 0.0163 0.5425; neighbours 5 Br at 2.79–3.44 Å, 1 Sb at 2.91 Å
Sb ×4 at 0.2198 0.4930 0.2203; neighbours 1 Au at 2.68 Å, 3 Bi at 2.90 Å
Au ×4 at 0.3742 0.0059 0.8724; neighbours 1 Sb at 2.68 Å
Br ×4 at 0.1713 0.6501 0.0104; neighbours 4 Bi at 2.93–3.52 Å
Br ×4 at 0.5042 0.3644 0.1209; neighbours 3 Bi at 2.79–3.54 Å
Br ×4 at 0.4927 0.3926 0.8693; neighbours 4 Bi at 2.91–3.44 Å
Br ×4 at 0.8471 0.5053 0.1773; neighbours 3 Bi at 2.96–3.54 Å
Br ×4 at 0.0215 0.6298 0.3782; neighbours 3 Bi at 2.86–3.28 Å
Br ×4 at 0.9878 0.1291 0.8767; neighbours 2 Bi at 2.79–3.42 Å
Br ×4 at 0.8274 0.8288 0.4882; neighbours 3 Bi at 2.90–3.59 Å
Br ×4 at 0.7371 0.2423 0.2448; neighbours 3 Bi at 2.83–3.51 Å
Br ×4 at 0.7690 0.7464 0.2421; neighbours 4 Bi at 2.84–3.52 Å
Volume 586.2 Å³ per formula unit, formation energy -0.431 eV/atom